## Crystal structures (computed, from a machine-learned potential, ±5 kJ/mol per atom)

### Na2LiS2
Space group Immm (No. 71), 10 atoms in the conventional cell
Cell: a = 3.913 Å, b = 5.947 Å, c = 8.034 Å
Na ×4 at 0.5000 0.5000 0.1899; neighbours 6 S at 2.90 Å
Li ×2 at 0.0000 0.5000 0.5000; neighbours 4 S at 2.45 Å
S ×4 at 0.0000 0.2488 0.0000; neighbours 2 Li at 2.45 Å, 6 Na at 2.90 Å
Volume 93.5 Å³ per formula unit, formation energy -525 kJ/mol

### Na2Li5Sn4
Space group R-3m (No. 166), 66 atoms in the conventional cell
Cell: a = 4.892 Å, c = 72.246 Å
Na ×6 at 0.0000 0.0000 0.2433; neighbours 5 Li at 3.00–3.08 Å, 6 Sn at 3.29–3.55 Å
Na ×6 at 0.0000 0.0000 0.0465; neighbours 3 Li at 2.83 Å, 6 Sn at 3.11–3.18 Å
Li ×6 at 0.3333 0.6667 0.1893; neighbours 4 Li at 2.68–2.96 Å, 6 Sn at 3.04–3.33 Å
Li ×6 at 0.0000 0.0000 0.3229; neighbours 1 Li at 2.74 Å, 4 Sn at 2.80–3.10 Å
Li ×6 at 0.0000 0.0000 0.2014; neighbours 3 Li at 2.96 Å, 4 Sn at 2.96–3.02 Å, 1 Na at 3.03 Å
Li ×6 at 0.0000 0.0000 0.2849; neighbours 1 Li at 2.74 Å, 4 Na at 2.83–3.00 Å, 6 Sn at 3.12–3.18 Å
Li ×6 at 0.3333 0.6667 0.2264; neighbours 1 Li at 2.68 Å, 4 Sn at 2.91–2.97 Å, 3 Na at 3.08 Å
Sn ×6 at 0.3333 0.6667 0.0283; neighbours 1 Sn at 2.77 Å, 7 Li at 2.80–3.18 Å, 3 Na at 3.11 Å
Sn ×6 at 0.6667 0.3333 0.1738; neighbours 4 Sn at 2.87–3.00 Å, 4 Li at 3.02–3.04 Å
Sn ×6 at 0.6667 0.3333 0.2136; neighbours 1 Sn at 2.87 Å, 9 Li at 2.96–3.33 Å, 3 Na at 3.55 Å
Sn ×6 at 0.3333 0.6667 0.0667; neighbours 1 Sn at 2.77 Å, 4 Li at 2.91–3.12 Å, 6 Na at 3.18–3.29 Å
Volume 249.5 Å³ per formula unit, formation energy -283 kJ/mol

### NaLi5Sn4
Space group R3m (No. 160), 30 atoms in the conventional cell
Cell: a = 4.919 Å, c = 31.096 Å
Na ×3 at 0.6667 0.3333 0.8530; neighbours 7 Li at 2.85–3.21 Å, 6 Sn at 3.14–3.76 Å
Li ×3 at 0.3333 0.6667 0.8051; neighbours 1 Li at 2.71 Å, 4 Sn at 2.82–3.00 Å, 3 Na at 3.21 Å
Li ×3 at 0.3333 0.6667 0.7180; neighbours 4 Li at 2.71–3.01 Å, 6 Sn at 3.06–3.33 Å
Li ×3 at 0.6667 0.3333 0.7504; neighbours 4 Sn at 2.93–3.06 Å, 3 Li at 3.01 Å, 1 Na at 3.19 Å
Li ×3 at 0.0000 0.0000 0.8621; neighbours 1 Li at 2.59 Å, 4 Sn at 2.75–3.03 Å, 3 Na at 2.85 Å
Li ×3 at 0.0000 0.0000 0.9453; neighbours 1 Li at 2.59 Å, 6 Sn at 3.10–3.23 Å
Sn ×3 at 0.3333 0.6667 0.8959; neighbours 1 Sn at 2.78 Å, 7 Li at 2.82–3.23 Å, 3 Na at 3.14 Å
Sn ×3 at 0.3333 0.6667 0.9853; neighbours 4 Sn at 2.78–2.98 Å, 4 Li at 3.06–3.10 Å
Sn ×3 at 0.0000 0.0000 0.6815; neighbours 4 Sn at 2.87–2.98 Å, 3 Li at 3.06 Å
Sn ×3 at 0.0000 0.0000 0.7737; neighbours 10 Li at 2.75–3.33 Å, 1 Sn at 2.87 Å, 3 Na at 3.76 Å
Volume 217.2 Å³ per formula unit, formation energy -254 kJ/mol

### NaLiSr2
Space group P4/mmm (No. 123), 4 atoms in the conventional cell
Cell: a = 6.173 Å, c = 4.368 Å
Na ×1 at 0.5000 0.5000 0.5000; neighbours 8 Sr at 3.78 Å
Sr ×2 at 0.0000 0.5000 0.0000; neighbours 4 Na at 3.78 Å, 4 Li at 3.78 Å, 6 Sr at 4.37 Å
Li ×1 at 0.0000 0.0000 0.5000; neighbours 8 Sr at 3.78 Å
Volume 166.5 Å³ per formula unit, formation energy 11 kJ/mol
Same arrangement of atoms: Ba2HgGa, Ca2TlIn, Ca2HgGe, NaBa2Mg